## Crystal structures (computed, machine-learned potential, ±1.2 kcal/mol per atom)

VWN3
Space group P-1 (No. 2), 20 atoms in the conventional cell
Cell: a = 5.379 Å, b = 6.409 Å, c = 8.622 Å, α = 73.69 °, β = 86.22 °, γ = 76.81 °
V ×2 at 0.6983 0.4870 0.2910; neighbours 4 N at 1.80–1.95 Å, 2 W at 2.66–2.73 Å
V ×2 at 0.6911 0.5754 0.9291; neighbours 4 N at 1.75–2.21 Å, 1 V at 2.56 Å
W ×2 at 0.7730 0.8857 0.0993; neighbours 6 N at 1.89–2.31 Å, 1 V at 2.73 Å
W ×2 at 0.2549 0.7531 0.3306; neighbours 4 N at 1.82–1.93 Å, 1 V at 2.66 Å
N ×2 at 0.9007 0.5580 0.1090; neighbours 3 V at 1.86–2.21 Å, 1 W at 2.03 Å
N ×2 at 0.9366 0.0295 0.8478; neighbours 3 W at 1.89–2.31 Å
N ×2 at 0.5024 0.8315 0.9412; neighbours 1 V at 1.75 Å, 2 W at 2.02–2.20 Å
N ×2 at 0.6516 0.5203 0.7238; neighbours 1 W at 1.89 Å, 2 V at 1.91–1.93 Å
N ×2 at 0.5941 0.7947 0.3015; neighbours 2 W at 1.89–1.94 Å, 1 V at 1.95 Å
N ×2 at 0.1426 0.7240 0.5380; neighbours 1 V at 1.80 Å, 1 W at 1.82 Å
Volume 69.4 Å³ per formula unit, formation energy -13 kcal/mol

Zn2VN3
Space group Cmc2_1 (No. 36), 24 atoms in the conventional cell
Cell: a = 9.520 Å, b = 5.594 Å, c = 5.229 Å
V ×4 at 0.5000 0.6632 0.0389; neighbours 4 N at 1.77–1.87 Å
Zn ×8 at 0.6657 0.8348 0.5291; neighbours 4 N at 2.02–2.07 Å
N ×8 at 0.6518 0.8195 0.1385; neighbours 1 V at 1.77 Å, 3 Zn at 2.02–2.05 Å
N ×4 at 0.5000 0.6439 0.6815; neighbours 2 V at 1.87 Å, 2 Zn at 2.07 Å
Volume 69.6 Å³ per formula unit, formation energy -59 kcal/mol

Zn2V3N
Space group P4_132 (No. 213), 24 atoms in the conventional cell
Cell: a = 6.562 Å
V ×12 at 0.2878 0.4622 0.8750; neighbours 2 N at 2.04 Å, 6 V at 2.62–2.81 Å, 6 Zn at 2.71–2.82 Å
Zn ×8 at 0.6771 0.3229 0.8229; neighbours 3 Zn at 2.42 Å, 9 V at 2.71–2.82 Å
N ×4 at 0.3750 0.6250 0.1250; neighbours 6 V at 2.04 Å
Volume 70.7 Å³ per formula unit, formation energy -78 kcal/mol

Zn2VN2
Space group C2/m (No. 12), 20 atoms in the conventional cell
Cell: a = 9.647 Å, b = 4.440 Å, c = 5.812 Å, β = 114.35 °
V ×4 at 0.1543 0.5000 0.6174; neighbours 3 N at 1.80–2.00 Å, 1 V at 2.72 Å
Zn ×4 at 0.3229 0.0000 0.8760; neighbours 5 N at 2.17–2.37 Å
Zn ×4 at 0.4910 0.5000 0.7360; neighbours 4 N at 2.10–2.22 Å
N ×4 at 0.3312 0.5000 0.8956; neighbours 1 V at 1.80 Å, 5 Zn at 2.10–2.37 Å
N ×4 at 0.4962 0.0000 0.2618; neighbours 2 V at 1.86–2.00 Å, 4 Zn at 2.17–2.22 Å
Volume 56.7 Å³ per formula unit, formation energy -9 kcal/mol

W2N3
Space group P6_3/mmc (No. 194), 10 atoms in the conventional cell
Cell: a = 2.883 Å, c = 15.231 Å
W ×4 at 0.6667 0.3333 0.1545; neighbours 6 N at 2.01–2.21 Å, 6 W at 2.88 Å
N ×4 at 0.6667 0.3333 0.9191; neighbours 3 W at 2.01 Å
N ×2 at 0.6667 0.3333 0.7500; neighbours 6 W at 2.21 Å
Volume 54.8 Å³ per formula unit, formation energy 1 kcal/mol

WN2
Space group P3_121 (No. 152), 9 atoms in the conventional cell
Cell: a = 5.798 Å, c = 6.405 Å
W ×3 at 0.0000 0.4983 0.6667; neighbours 4 N at 1.84 Å
N ×6 at 0.2072 0.7864 0.4976; neighbours 2 W at 1.84 Å
Volume 62.2 Å³ per formula unit, formation energy 9 kcal/mol